## Crystal structures of Na2UO4 (computed, ±7 meV/atom)

a) Cmmm, 112.1 Å³ per formula unit, relative energy 62 meV/atom
   Na: 6 O at 2.44–2.46 Å
   U: 6 O at 1.93–2.17 Å
   O: 2 U at 2.17 Å, 2 Na at 2.44 Å
   O: 1 U at 1.93 Å, 4 Na at 2.46 Å
b) Pbam, 95.7 Å³ per formula unit, relative energy 0 meV/atom
   Na: 7 O at 2.33–2.68 Å
   U: 6 O at 1.91–2.18 Å
   O: 1 U at 1.91 Å, 4 Na at 2.43–2.48 Å
   O: 2 U at 2.18 Å, 3 Na at 2.33–2.68 Å
c) Pccn, 102.9 Å³ per formula unit, relative energy 37 meV/atom
   Na: 6 O at 2.29–2.97 Å
   U: 6 O at 1.91–2.19 Å
   O: 2 U at 2.16–2.19 Å, 3 Na at 2.37–2.97 Å
   O: 1 U at 1.91 Å, 3 Na at 2.29–2.53 Å
d) Pbca, 99.5 Å³ per formula unit, relative energy 17 meV/atom
   Na: 6 O at 2.29–2.92 Å
   U: 6 O at 1.91–2.19 Å
   O: 1 U at 1.91 Å, 3 Na at 2.29–2.50 Å
   O: 2 U at 2.16–2.19 Å, 3 Na at 2.36–2.92 Å
e) I4/mmm, 108.3 Å³ per formula unit, relative energy 83 meV/atom
   Na: 5 O at 2.23–2.73 Å
   U: 6 O at 1.90–2.16 Å
   O: 2 U at 2.16 Å, 4 Na at 2.73 Å
   O: 1 U at 1.90 Å, 1 Na at 2.23 Å

---

## Relaxed crystal structure (±0.04 eV/atom)

Na2UO4
Space group Cmmm (No. 65), 14 atoms in the conventional cell
Cell: a = 6.689 Å, b = 9.648 Å, c = 3.473 Å
Na ×4 at 0.2500 0.7500 0.0000; neighbours 6 O at 2.44–2.46 Å
U ×2 at 0.5000 0.5000 0.5000; neighbours 6 O at 1.93–2.17 Å
O ×4 at 0.1938 0.0000 0.0000; neighbours 2 U at 2.17 Å, 2 Na at 2.44 Å
O ×4 at 0.5000 0.3003 0.5000; neighbours 1 U at 1.93 Å, 4 Na at 2.46 Å
Volume 112.1 Å³ per formula unit, formation energy -2.787 eV/atom

---

## Relaxed crystal structure (±1.5 kcal/mol per atom)

### U4Ni7Si
Space group P-3m1 (No. 164), 12 atoms in the conventional cell
Cell: a = 5.072 Å, c = 7.873 Å
U ×2 at 0.3333 0.6667 0.9197; neighbours 9 Ni at 2.85–2.95 Å, 7 U at 2.88–4.74 Å, 3 Si at 3.00 Å
U ×2 at 0.6667 0.3333 0.4457; neighbours 12 Ni at 2.83–2.98 Å, 7 U at 2.88–4.74 Å
Si ×1 at 0.0000 0.0000 0.0000; neighbours 6 Ni at 2.43 Å, 6 U at 3.00 Å
Ni ×6 at 0.1674 0.8326 0.2459; neighbours 1 Si at 2.43 Å, 5 Ni at 2.48–2.55 Å, 6 U at 2.83–2.98 Å
Ni ×1 at 0.0000 0.0000 0.5000; neighbours 6 Ni at 2.48 Å, 6 U at 2.96 Å
Volume 175.4 Å³ per formula unit, formation energy −110 kcal/mol

---

## Relaxed crystal structures (±0.05 eV/atom)

NiUS3
Space group Pnma (No. 62), 20 atoms in the conventional cell
Cell: a = 7.364 Å, b = 8.361 Å, c = 5.902 Å
U ×4 at 0.8724 0.7500 0.4372
Ni ×4 at 0.5000 0.5000 0.5000
S ×8 at 0.6580 0.5507 0.1786
S ×4 at 0.0360 0.7500 0.8634
Volume 90.8 Å³ per formula unit, formation energy −1.285 eV/atom

CsMg14La
Space group Amm2 (No. 38), 32 atoms in the conventional cell
Cell: a = 10.859 Å, b = 6.745 Å, c = 11.303 Å
Cs ×2 at 0.0000 0.0000 0.9095
La ×2 at 0.0000 0.5000 0.9035
Mg ×2 at 0.5000 0.5000 0.8056
Mg ×2 at 0.5000 0.0000 0.8016
Mg ×4 at 0.0000 0.2459 0.6575
Mg ×4 at 0.5000 0.2539 0.5661
Mg ×8 at 0.2807 0.2474 0.3901
Mg ×4 at 0.2508 0.5000 0.6527
Mg ×4 at 0.2502 0.0000 0.6335
Volume 413.9 Å³ per formula unit, formation energy 0.138 eV/atom

Tc3Rh
Space group P6_3/mmc (No. 194), 8 atoms in the conventional cell
Cell: a = 5.464 Å, c = 4.323 Å
Tc ×6 at 0.1611 0.3221 0.2500
Rh ×2 at 0.3333 0.6667 0.7500
Volume 55.9 Å³ per formula unit, formation energy −0.172 eV/atom
Same arrangement of atoms: Yb3Er, Sc3As, Cu3Ge, NaTi3

---

## T2UO4 in I4/mmm (No. 139): T = K, Rb and Cs (±0.04 eV per atom)

K2UO4: a 4.320 Å; c 13.120 Å; T–O distance 2.67 Å; energy of formation -20.12 eV per formula unit. Rb2UO4: a 4.340 Å; c 13.815 Å; T–O distance 2.87 Å; energy of formation -20.11 eV per formula unit. Cs2UO4: a 4.376 Å; c 14.744 Å; T–O distance 3.12 Å; energy of formation -20.19 eV per formula unit.

---

## U oxides (±0.9 kcal/mol per atom of the compound)

- UO2: O per U 2.00, formation energy per U -261 kcal/mol, formation energy per O -130 kcal/mol
- U3O8: O per U 2.67, formation energy per U -289 kcal/mol, formation energy per O -109 kcal/mol
- UO3: O per U 3.00, formation energy per U -297 kcal/mol, formation energy per O -99 kcal/mol

3 UO2 + O2 → U3O8: -87 ± 5 kcal/mol, or -43 per O

---

## Mixtures of solids and their lowest-energy products at 0 K

UO3 + 3 Sr = U + 3 SrO
Formation energies (kcal/mol): UO3 -297.0; Sr 0.0; U 0.0; SrO -141.8.
ΔE = 1×(0.0) + 3×(-141.8) − 1×(-297.0) − 3×(0.0) ≈ -128 ± 3 kcal/mol

NiBr2 + EuBr2: no products of lower energy found

BeCl2 + PmCl3: no products of lower energy found

TcS2 + Sc2S3: no products of lower energy found

DyF3 + XeF6: no products of lower energy found

2 KCl + TcCl4 = K2TcCl6
Formation energies (kcal/mol): KCl -104.4; TcCl4 -93.0; K2TcCl6 -324.6.
ΔE = 1×(-324.6) − 2×(-104.4) − 1×(-93.0) ≈ -23 ± 1.5 kcal/mol

---

## Crystal structures of U3O10 (±2 kcal/mol)

a) P-1, 211.7 Å³ per formula unit, energy above the lowest 25.2 kcal/mol
   U: 6 to 7 O at 1.78–2.47 Å
   O: 1 to 3 U at 1.78–2.47 Å

b) P2_1/c, 191.9 Å³ per formula unit, energy above the lowest 47.1 kcal/mol
   U: 7 O at 1.79–3.20 Å
   O: 1 to 3 U at 1.79–3.20 Å

c) P2_1/c, 202.5 Å³ per formula unit, energy above the lowest 0.0 kcal/mol
   U: 7 to 9 O at 1.76–3.17 Å
   O: 1 to 3 U at 1.76–3.17 Å, 0 to 1 O at 1.47 Å